## Polymorphs of PtH6N4O4 (computed, machine-learned potential, ±7 meV/atom)

a) C2/m, 143.6 Å³ per formula unit, energy above the lowest 0 meV/atom
   H: 1 N at 1.02 Å
   Pt: 4 N at 2.01–2.04 Å
   N: 0 to 2 O at 1.24 Å, 1 Pt at 2.01–2.04 Å, 0 to 3 H at 1.02 Å
   O: 1 N at 1.24 Å

b) P2_1/c, 139.9 Å³ per formula unit, energy above the lowest 2 meV/atom
   H: 1 N at 1.02 Å
   Pt: 4 N at 2.00–2.05 Å
   N: 0 to 2 O at 1.23 Å, 1 Pt at 2.00–2.05 Å, 0 to 3 H at 1.02 Å
   O: 1 N at 1.23 Å

---

## X2PtH4, X = K, Rb and Cs, space group P4_2/mnm (No. 136) (±0.05 eV per atom)

- K2PtH4: a 5.529 Å, c 8.053 Å, volume per formula unit 123.1 Å³, X–H distance 2.79 Å, energy of formation -2.77 eV per formula unit
- Rb2PtH4: a 5.793 Å, c 8.334 Å, volume per formula unit 139.9 Å³, X–H distance 2.93 Å, energy of formation -2.72 eV per formula unit
- Cs2PtH4: a 6.110 Å, c 8.650 Å, volume per formula unit 161.5 Å³, X–H distance 3.10 Å, energy of formation -2.81 eV per formula unit